## Crystal structures (calculated, ±0.03 eV per atom)

Li4Mn3OF8
Space group Cm (No. 8), 32 atoms in the conventional cell
Cell: a = 9.621 Å, b = 2.926 Å, c = 11.403 Å, β = 102.05 °
Li ×2 at 0.3593 0.5000 0.4525; neighbours 6 F at 1.95–2.13 Å
Li ×2 at 0.2319 0.0000 0.8734; neighbours 6 F at 1.92–2.11 Å
Li ×2 at 0.1399 0.0000 0.5580; neighbours 6 F at 1.92–2.12 Å
Li ×2 at 0.0014 0.0000 0.9931; neighbours 5 F at 1.98–2.07 Å, 1 O at 2.06 Å
Mn ×2 at 0.4401 0.0000 0.7105; neighbours 7 F at 2.11–2.38 Å
Mn ×2 at 0.2552 0.5000 0.1189; neighbours 2 O at 2.05 Å, 4 F at 2.16–2.19 Å, 1 Mn at 2.79 Å
Mn ×2 at 0.0741 0.5000 0.2809; neighbours 2 O at 2.12 Å, 4 F at 2.18–2.21 Å, 1 Mn at 2.79 Å
O ×2 at 0.1267 0.0000 0.1633; neighbours 4 Mn at 2.05–2.12 Å, 1 Li at 2.06 Å
F ×2 at 0.3714 0.0000 0.0379; neighbours 3 Li at 2.06 Å, 2 Mn at 2.16 Å
F ×2 at 0.4080 0.5000 0.2899; neighbours 1 Li at 2.00 Å, 3 Mn at 2.18 Å
F ×2 at 0.3729 0.5000 0.8335; neighbours 3 Li at 1.98–2.11 Å, 2 Mn at 2.21 Å
F ×2 at 0.3009 0.5000 0.6061; neighbours 3 Li at 1.95–2.12 Å, 2 Mn at 2.16 Å
F ×2 at 0.1964 0.0000 0.4062; neighbours 3 Li at 1.92–2.13 Å, 2 Mn at 2.21 Å
F ×2 at 0.1002 0.0000 0.7216; neighbours 2 Li at 1.92–1.98 Å, 2 Mn at 2.11 Å
F ×2 at 0.1253 0.5000 0.9370; neighbours 4 Li at 2.01–2.07 Å, 1 Mn at 2.19 Å
F ×2 at 0.4961 0.0000 0.5171; neighbours 4 Li at 2.00 Å, 1 Mn at 2.38 Å
Volume 157.0 Å³ per formula unit, formation energy -46.56 eV per formula unit

Li4MnO2F2
Space group Cmcm (No. 63), 36 atoms in the conventional cell
Cell: a = 8.100 Å, b = 6.939 Å, c = 6.550 Å
Li ×8 at 0.1666 0.5000 0.0000; neighbours 2 O at 1.87 Å, 2 F at 1.95 Å
Li ×8 at 0.3438 0.7397 0.7500; neighbours 2 O at 1.90–1.92 Å, 2 F at 1.97 Å
Mn ×4 at 0.5000 0.6269 0.2500; neighbours 2 O at 1.95 Å, 2 F at 2.18 Å
O ×8 at 0.2765 0.4777 0.7500; neighbours 4 Li at 1.87–1.92 Å, 1 Mn at 1.95 Å
F ×8 at 0.5000 0.7988 0.5285; neighbours 4 Li at 1.95–1.97 Å, 1 Mn at 2.18 Å
Volume 92.0 Å³ per formula unit, formation energy -22.09 eV per formula unit

Li7MnO4F2
Space group P1 (No. 1), 28 atoms in the conventional cell
Cell: a = 5.415 Å, b = 5.670 Å, c = 9.213 Å, α = 74.39 °, β = 83.00 °, γ = 63.74 °
Li ×1 at 0.9933 0.9817 0.8693; neighbours 2 F at 1.86–1.91 Å, 2 O at 1.89–1.93 Å
Li ×1 at 0.3861 0.3944 0.1872; neighbours 4 O at 1.99–2.16 Å, 1 F at 2.37 Å
Li ×1 at 0.6121 0.9206 0.6359; neighbours 1 F at 1.86 Å, 2 O at 1.86–1.94 Å
Li ×1 at 0.9937 0.4736 0.8713; neighbours 2 F at 1.84–1.90 Å, 2 O at 1.88–1.95 Å
Li ×1 at 0.1337 0.8364 0.5941; neighbours 2 O at 1.89–2.04 Å, 2 F at 1.90–1.93 Å
Li ×1 at 0.4974 0.1614 0.9402; neighbours 2 O at 1.83–1.86 Å, 1 F at 1.90 Å
Li ×1 at 0.9896 0.6816 0.3775; neighbours 3 O at 1.89–1.98 Å, 1 F at 2.04 Å
Li ×1 at 0.4786 0.6746 0.9223; neighbours 2 F at 1.91–2.00 Å, 2 O at 1.92 Å
Li ×1 at 0.0707 0.3213 0.5978; neighbours 3 O at 1.96–2.22 Å, 2 F at 2.01–2.07 Å
Li ×1 at 0.9326 0.6327 0.1000; neighbours 3 O at 1.94–2.03 Å, 2 F at 1.99–2.07 Å
Li ×1 at 0.4988 0.9664 0.3913; neighbours 3 O at 1.86–1.90 Å, 1 F at 1.90 Å
Li ×1 at 0.6218 0.4077 0.7062; neighbours 3 O at 1.85–2.05 Å, 1 F at 1.96 Å
Li ×1 at 0.0210 0.1936 0.3760; neighbours 4 O at 1.89–2.06 Å
Li ×1 at 0.4408 0.8053 0.1830; neighbours 4 O at 1.89–2.45 Å, 1 F at 1.99 Å
Mn ×1 at 0.9479 0.1410 0.1140; neighbours 4 O at 1.84–2.14 Å, 1 F at 2.06 Å
Mn ×1 at 0.5292 0.4674 0.4463; neighbours 5 O at 1.90–2.23 Å
O ×1 at 0.7084 0.6411 0.5285; neighbours 5 Li at 1.88–2.02 Å, 1 Mn at 1.98 Å
O ×1 at 0.7298 0.4186 0.2234; neighbours 2 Mn at 1.95–2.23 Å, 4 Li at 1.97–2.03 Å
O ×1 at 0.7396 0.3220 0.9016; neighbours 5 Li at 1.85–1.92 Å, 1 Mn at 2.14 Å
O ×1 at 0.2453 0.8259 0.3755; neighbours 5 Li at 1.89–2.04 Å, 1 Mn at 1.92 Å
O ×1 at 0.1969 0.2886 0.0608; neighbours 5 Li at 1.83–2.45 Å, 1 Mn at 1.84 Å
O ×1 at 0.7920 0.1448 0.5681; neighbours 5 Li at 1.86–2.22 Å, 1 Mn at 1.90 Å
O ×1 at 0.1836 0.8089 0.0599; neighbours 5 Li at 1.89–2.16 Å, 1 Mn at 1.91 Å
O ×1 at 0.2859 0.3198 0.4105; neighbours 5 Li at 1.86–2.04 Å, 1 Mn at 1.94 Å
F ×1 at 0.2845 0.9372 0.7335; neighbours 5 Li at 1.86–2.07 Å
F ×1 at 0.7421 0.8189 0.9026; neighbours 5 Li at 1.90–1.99 Å
F ×1 at 0.2328 0.4764 0.7119; neighbours 4 Li at 1.84–2.01 Å
F ×1 at 0.7116 0.9381 0.2111; neighbours 5 Li at 1.90–2.37 Å, 1 Mn at 2.06 Å
Volume 122.2 Å³ per formula unit, formation energy -32.87 eV per formula unit

---

## Polymorphs of MgMnF5 (±7 meV/atom)

a) P-1, 85.6 Å³ per formula unit, energy above the lowest 0 meV/atom
   Mg: 6 F at 1.93–2.17 Å
   Mn: 6 F at 1.82–2.13 Å
   Mn: 6 F at 1.83–2.10 Å
   F: 1 Mg at 2.00 Å, 2 Mn at 2.10–2.13 Å
   F: 1 Mn at 1.83 Å, 1 Mg at 1.95 Å
   F: 1 Mn at 1.82 Å, 1 Mg at 1.93 Å
   F: 1 Mn at 1.86 Å, 1 Mg at 1.94 Å
   F: 1 Mn at 1.86 Å, 2 Mg at 2.01–2.17 Å

b) P2_1/c, 83.6 Å³ per formula unit, energy above the lowest 2 meV/atom
   Mg: 6 F at 1.95–2.08 Å
   Mn: 6 F at 1.80–2.14 Å
   F: 1 Mn at 1.87 Å, 1 Mg at 1.95 Å
   F: 1 Mn at 1.88 Å, 2 Mg at 2.03–2.08 Å
   F: 1 Mn at 1.80 Å, 1 Mg at 1.96 Å
   F: 1 Mn at 1.84 Å, 1 Mg at 1.95 Å
   F: 1 Mg at 2.01 Å, 2 Mn at 2.09–2.14 Å